## Crystal structures (calculated, ±5 kJ/mol per atom)

### LiSrU2O6
Space group Immm (No. 71), 20 atoms in the conventional cell
Cell: a = 3.899 Å, b = 5.612 Å, c = 11.371 Å
Sr ×2; neighbours 8 O at 2.49–2.53 Å
Li ×2; neighbours 8 O at 2.29–2.36 Å
U ×4; neighbours 8 O at 2.30–2.34 Å
O ×8; neighbours 3 U at 2.30–2.34 Å, 1 Li at 2.36 Å, 1 Sr at 2.49 Å
O ×4; neighbours 2 Li at 2.29 Å, 2 U at 2.32 Å, 2 Sr at 2.53 Å
Volume 124.4 Å³ per formula unit, formation energy −3118 kJ/mol

---

### Ta3AlC2
Space group P6_3/mmc (No. 194), 12 atoms in the conventional cell
Cell: a = 3.087 Å, c = 19.118 Å
Ta ×4; neighbours 3 C at 2.18 Å, 3 Al at 2.84 Å, 9 Ta at 3.09–3.13 Å
Ta ×2; neighbours 6 C at 2.21 Å, 12 Ta at 3.09–3.13 Å
Al ×2; neighbours 6 Ta at 2.84 Å
C ×4; neighbours 6 Ta at 2.18–2.21 Å
Volume 78.9 Å³ per formula unit, formation energy −391 kJ/mol